Lowest-energy products of mixtures of solids, 0 K (calculated, from a machine-learned potential)

SbI3 + RhI3: no products of lower energy found
NiCl2 + CeCl3: no products of lower energy found
EuI2 + Ni: no products of lower energy found

---

SbI3 + HgI2: no products of lower energy found

Sc2S3 + 2 Dy = Sc + 2 DyS + ScS
Formation energies (kJ/mol): Sc2S3 −1068.4; Dy 0.0; Sc 0.0; DyS −441.8; ScS −402.6.
ΔE = 1×(0.0) + 2×(−441.8) + 1×(−402.6) − 1×(−1068.4) − 2×(0.0) ≈ −218 ± 20 kJ/mol

---

SbI3 + TcI4: no products of lower energy found
2 CCl3 + 3 Ni → 2 C + 3 NiCl2   −7.42 ± 0.2 eV
CeN + P3N5: no products of lower energy found
KF + CeF3 → KCeF4   −0.28 ± 0.04 eV
HgI2 + LiI: no products of lower energy found
Ho2Se3 + RuSe2: no products of lower energy found
LiCl + Re: no products of lower energy found
3 GeTe + 2 Lu → 3 Ge + Lu2Te3   −7.49 ± 0.3 eV
2 GeF2 + 2 KF → Ge + K2GeF6   −2.38 ± 0.2 eV
BeSe + Ga2Se3: no products of lower energy found

---

SbI3 + BI3: no products of lower energy found
FeCl2 + ZnCl2: no products of lower energy found
IrSe2 + 2 Sr = Ir + 2 SrSe   −193 ± 4 kcal/mol
3 SnS + 2 La = 3 Sn + La2S3   −214 ± 6 kcal/mol
SnS + Tl: no products of lower energy found
PbI2 + CoI2: no products of lower energy found
LuF3 + Mo: no products of lower energy found
9 K2O + 6 Ga = 7 K + K2Ga3 + 3 K3GaO3   −174 ± 15 kcal/mol
Na2S + Pu = 2 Na + PuS   −10 ± 8 kcal/mol
Re2O7 + PtO2: no products of lower energy found